# Relaxed crystal structures (computed, from a machine-learned potential, ±0.05 eV/atom)

Lu2TcCu
Space group Fm-3m (No. 225), 16 atoms in the conventional cell
Cell: a = 6.704 Å
Lu ×8 at 0.2500 0.2500 0.7500; neighbours 4 Cu at 2.90 Å, 4 Tc at 2.90 Å, 6 Lu at 3.35 Å
Cu ×4 at 0.5000 0.0000 0.5000; neighbours 8 Lu at 2.90 Å, 6 Tc at 3.35 Å
Tc ×4 at 0.5000 0.0000 0.0000; neighbours 8 Lu at 2.90 Å, 6 Cu at 3.35 Å
Volume 75.3 Å³ per formula unit, formation energy -0.120 eV/atom

LiFe8O8F8
Space group Pm (No. 6), 25 atoms in the conventional cell
Cell: a = 9.291 Å, b = 3.014 Å, c = 9.443 Å, β = 90.09 °
Li ×1 at 0.7660 0.5000 0.5080; neighbours 6 O at 1.83–2.29 Å
Fe ×1 at 0.0195 0.5000 0.9970; neighbours 3 O at 1.89 Å, 3 F at 2.11 Å
Fe ×1 at 0.0201 0.5000 0.4972; neighbours 6 O at 1.92–2.14 Å
Fe ×1 at 0.2242 0.0000 0.2482; neighbours 3 O at 1.85–1.90 Å, 3 F at 2.07–2.14 Å
Fe ×1 at 0.2229 0.0000 0.7465; neighbours 3 O at 1.86–1.89 Å, 3 F at 2.13 Å
Fe ×1 at 0.5059 0.5000 0.4981; neighbours 3 O at 1.96 Å, 3 F at 2.01–2.05 Å
Fe ×1 at 0.4976 0.5000 0.0010; neighbours 6 F at 2.01–2.05 Å
Fe ×1 at 0.7612 0.0000 0.2634; neighbours 3 O at 1.89–2.00 Å, 3 F at 2.05–2.10 Å
Fe ×1 at 0.7476 0.0000 0.7356; neighbours 3 O at 1.90–1.95 Å, 3 F at 2.05–2.07 Å
O ×1 at 0.1096 0.0000 0.4079; neighbours 3 Fe at 1.85–1.92 Å
O ×1 at 0.0987 0.0000 0.9049; neighbours 3 Fe at 1.89 Å
O ×1 at 0.1454 0.5000 0.1539; neighbours 3 Fe at 1.89 Å
O ×1 at 0.1491 0.5000 0.6559; neighbours 3 Fe at 1.86–1.92 Å
O ×1 at 0.6078 0.0000 0.4118; neighbours 3 Fe at 1.96–2.00 Å, 2 Li at 2.29 Å
O ×1 at 0.6393 0.5000 0.6595; neighbours 1 Li at 1.85 Å, 3 Fe at 1.95 Å
O ×1 at 0.8577 0.5000 0.3367; neighbours 1 Li at 1.83 Å, 3 Fe at 1.89–2.14 Å
O ×1 at 0.8854 0.0000 0.5871; neighbours 3 Fe at 1.90–2.14 Å, 2 Li at 2.01 Å
F ×1 at 0.3544 0.5000 0.3460; neighbours 3 Fe at 2.01–2.14 Å
F ×1 at 0.3519 0.5000 0.8430; neighbours 3 Fe at 2.01–2.13 Å
F ×1 at 0.3947 0.0000 0.1070; neighbours 3 Fe at 2.05–2.07 Å
F ×1 at 0.3925 0.0000 0.5937; neighbours 3 Fe at 2.05–2.14 Å
F ×1 at 0.6104 0.0000 0.9059; neighbours 3 Fe at 2.04 Å
F ×1 at 0.6500 0.5000 0.1545; neighbours 3 Fe at 2.02–2.10 Å
F ×1 at 0.8476 0.5000 0.8500; neighbours 3 Fe at 2.07–2.11 Å
F ×1 at 0.8905 0.0000 0.0871; neighbours 3 Fe at 2.05–2.11 Å
Volume 264.4 Å³ per formula unit, formation energy -2.083 eV/atom

BaC4O10
Space group P-1 (No. 2), 30 atoms in the conventional cell
Cell: a = 7.089 Å, b = 7.113 Å, c = 9.911 Å, α = 71.32 °, β = 71.11 °, γ = 78.17 °
Ba ×2 at 0.8506 0.1503 0.7501; neighbours 12 O at 2.05–3.41 Å
C ×2 at 0.1877 0.6491 0.9507; neighbours 2 O at 1.16 Å
C ×2 at 0.3516 0.8131 0.5480; neighbours 2 O at 1.16 Å
C ×2 at 0.1806 0.3020 0.3767; neighbours 2 O at 1.16 Å
C ×2 at 0.6979 0.8198 0.1223; neighbours 2 O at 1.16 Å
O ×2 at 0.0721 0.6836 0.8829; neighbours 1 C at 1.16 Å, 1 Ba at 3.41 Å
O ×2 at 0.3157 0.9288 0.6159; neighbours 1 C at 1.16 Å, 1 Ba at 3.39 Å
O ×2 at 0.6988 0.3832 0.9807; neighbours 1 C at 1.16 Å, 1 Ba at 3.04 Å
O ×2 at 0.6144 0.3000 0.5209; neighbours 1 C at 1.16 Å, 1 Ba at 3.05 Å
O ×2 at 0.6521 0.9456 0.8099; neighbours 1 Ba at 2.05 Å
O ×2 at 0.0554 0.3488 0.6902; neighbours 1 Ba at 2.05 Å
O ×2 at 0.0465 0.2064 0.4258; neighbours 1 C at 1.16 Å, 2 Ba at 2.99–3.36 Å
O ×2 at 0.7943 0.9530 0.0745; neighbours 1 C at 1.16 Å, 2 Ba at 3.00–3.34 Å
O ×2 at 0.6820 0.6092 0.6687; neighbours 1 C at 1.16 Å, 1 Ba at 3.17 Å
O ×2 at 0.3913 0.3167 0.8337; neighbours 1 C at 1.16 Å, 1 Ba at 3.16 Å
Volume 222.5 Å³ per formula unit, formation energy -1.342 eV/atom